# Relaxed crystal structures (computed, ±5 kJ/mol per atom)

### NaMg3
Space group Pmm2 (No. 25), 4 atoms in the conventional cell
Cell: a = 3.214 Å, b = 5.302 Å, c = 5.858 Å
Na ×1 at 0.5000 0.0000 0.1586; neighbours 2 Na at 3.21 Å, 10 Mg at 3.27–3.34 Å
Mg ×1 at 0.0000 0.0000 0.6593; neighbours 8 Mg at 3.21–3.26 Å, 4 Na at 3.34 Å
Mg ×1 at 0.0000 0.5000 0.3497; neighbours 8 Mg at 3.21–3.43 Å, 4 Na at 3.30 Å
Mg ×1 at 0.5000 0.5000 0.8325; neighbours 10 Mg at 3.21–3.43 Å, 2 Na at 3.27 Å
Volume 99.8 Å³ per formula unit, formation energy 33 kJ/mol

### Ti5O8
Space group P1 (No. 1), 39 atoms in the conventional cell
Cell: a = 5.420 Å, b = 8.981 Å, c = 8.997 Å, α = 68.71 °, β = 85.90 °, γ = 85.87 °
Ti ×1 at 0.3276 0.0732 0.0696; neighbours 6 O at 1.93–2.10 Å, 1 Ti at 2.59 Å
Ti ×1 at 0.8017 0.5956 0.0694; neighbours 6 O at 1.91–2.14 Å, 1 Ti at 2.56 Å
Ti ×1 at 0.6938 0.1729 0.1718; neighbours 6 O at 2.00–2.07 Å, 2 Ti at 2.59–2.90 Å
Ti ×1 at 0.1829 0.6727 0.1729; neighbours 6 O at 1.94–2.05 Å, 2 Ti at 2.56–2.88 Å
Ti ×1 at 0.6902 0.4198 0.4204; neighbours 6 O at 2.01–2.06 Å, 1 Ti at 2.58 Å
Ti ×1 at 0.8097 0.0682 0.5939; neighbours 6 O at 1.94–2.09 Å, 1 Ti at 2.55 Å
Ti ×1 at 0.8128 0.8269 0.3220; neighbours 6 O at 1.87–2.08 Å, 2 Ti at 2.63–2.88 Å
Ti ×1 at 0.3105 0.3266 0.3277; neighbours 6 O at 1.99–2.07 Å, 1 Ti at 2.58 Å
Ti ×1 at 0.1878 0.1703 0.6731; neighbours 6 O at 1.96–2.06 Å, 2 Ti at 2.55–2.84 Å
Ti ×1 at 0.8056 0.3245 0.8323; neighbours 6 O at 1.89–2.10 Å, 2 Ti at 2.62–2.90 Å
Ti ×1 at 0.6921 0.6724 0.6738; neighbours 6 O at 1.91–2.07 Å, 1 Ti at 2.59 Å
Ti ×1 at 0.1913 0.9248 0.4225; neighbours 6 O at 2.00–2.06 Å, 1 Ti at 2.63 Å
Ti ×1 at 0.3121 0.5783 0.5790; neighbours 6 O at 2.00–2.07 Å, 1 Ti at 2.59 Å
Ti ×1 at 0.3232 0.8410 0.8308; neighbours 6 O at 1.87–2.08 Å, 1 Ti at 2.84 Å
Ti ×1 at 0.1894 0.4233 0.9254; neighbours 6 O at 2.00–2.07 Å, 1 Ti at 2.62 Å
O ×1 at 0.8437 0.3789 0.0329; neighbours 4 Ti at 2.01–2.08 Å
O ×1 at 0.0041 0.0322 0.2163; neighbours 4 Ti at 2.00–2.09 Å
O ×1 at 0.3431 0.2791 0.1272; neighbours 4 Ti at 1.99–2.10 Å
O ×1 at 0.8320 0.7682 0.1422; neighbours 3 Ti at 1.87–2.02 Å
O ×1 at 0.0003 0.4669 0.2785; neighbours 4 Ti at 2.00–2.14 Å
O ×1 at 0.3224 0.8709 0.0324; neighbours 3 Ti at 1.93–1.97 Å
O ×1 at 0.6565 0.2139 0.3789; neighbours 4 Ti at 2.02–2.09 Å
O ×1 at 0.4986 0.5297 0.2185; neighbours 4 Ti at 2.02–2.04 Å
O ×1 at 0.8409 0.2821 0.6272; neighbours 4 Ti at 2.01–2.07 Å
O ×1 at 0.5018 0.9669 0.2812; neighbours 4 Ti at 2.00–2.07 Å
O ×1 at 0.6598 0.6238 0.4696; neighbours 4 Ti at 2.02–2.06 Å
O ×1 at 0.1489 0.1280 0.4666; neighbours 4 Ti at 1.99–2.09 Å
O ×1 at 0.8470 0.8743 0.5297; neighbours 4 Ti at 2.01–2.08 Å
O ×1 at 0.3434 0.3758 0.5307; neighbours 4 Ti at 2.01–2.06 Å
O ×1 at 0.0023 0.5325 0.7198; neighbours 4 Ti at 2.00–2.10 Å
O ×1 at 0.4924 0.0343 0.7125; neighbours 3 Ti at 1.93–1.96 Å
O ×1 at 0.1602 0.7193 0.3760; neighbours 4 Ti at 2.00–2.06 Å
O ×1 at 0.3497 0.7848 0.6251; neighbours 4 Ti at 2.01–2.08 Å
O ×1 at 0.4986 0.4664 0.7811; neighbours 4 Ti at 2.00–2.07 Å
O ×1 at 0.0260 0.9597 0.7691; neighbours 3 Ti at 1.87–2.01 Å
O ×1 at 0.6466 0.1398 0.9671; neighbours 3 Ti at 1.89–2.01 Å
O ×1 at 0.6468 0.7104 0.8695; neighbours 3 Ti at 1.91–2.02 Å
O ×1 at 0.1536 0.2193 0.8746; neighbours 4 Ti at 2.01–2.07 Å
O ×1 at 0.1588 0.6294 0.9656; neighbours 4 Ti at 2.00–2.08 Å
Volume 135.5 Å³ per formula unit, formation energy -3959 kJ/mol

### CH6N6O5
Space group Pc (No. 7), 36 atoms in the conventional cell
Cell: a = 7.020 Å, b = 3.327 Å, c = 14.403 Å, β = 99.10 °
H ×2 at 0.4229 0.7960 0.2937; neighbours 1 N at 1.02 Å
H ×2 at 0.4000 0.0396 0.4538; neighbours 1 O at 0.97 Å
H ×2 at 0.0306 0.2383 0.3777; neighbours 1 N at 1.01 Å
H ×2 at 0.8977 0.3187 0.2666; neighbours 1 N at 1.01 Å
H ×2 at 0.0579 0.2424 0.1340; neighbours 1 N at 1.01 Å
H ×2 at 0.2772 0.9872 0.1483; neighbours 1 N at 1.01 Å
C ×2 at 0.1670 0.0941 0.2684; neighbours 3 N at 1.32–1.35 Å
N ×2 at 0.3306 0.9734 0.3232; neighbours 1 H at 1.02 Å, 1 C at 1.35 Å, 1 O at 1.39 Å
N ×2 at 0.7781 0.5134 0.1038; neighbours 2 N at 1.35–1.38 Å
N ×2 at 0.8020 0.6213 0.0135; neighbours 2 O at 1.22–1.24 Å, 1 N at 1.38 Å
N ×2 at 0.6131 0.6257 0.1331; neighbours 2 O at 1.23 Å, 1 N at 1.35 Å
N ×2 at 0.0200 0.2214 0.3070; neighbours 2 H at 1.01 Å, 1 C at 1.32 Å
N ×2 at 0.1631 0.0926 0.1761; neighbours 2 H at 1.01 Å, 1 C at 1.32 Å
O ×2 at 0.6839 0.7927 0.9557; neighbours 1 N at 1.22 Å
O ×2 at 0.9633 0.5181 0.9981; neighbours 1 N at 1.24 Å
O ×2 at 0.4775 0.8046 0.0856; neighbours 1 N at 1.23 Å
O ×2 at 0.6096 0.5277 0.2161; neighbours 1 N at 1.24 Å
O ×2 at 0.3111 0.8633 0.4142; neighbours 1 H at 0.97 Å, 1 N at 1.39 Å
Volume 166.1 Å³ per formula unit, formation energy -292 kJ/mol

### K2CrAuF6
Space group Fm-3m (No. 225), 40 atoms in the conventional cell
Cell: a = 8.586 Å
K ×8 at 0.2500 0.7500 0.7500; neighbours 12 F at 3.05 Å
Cr ×4 at 0.0000 0.0000 0.0000; neighbours 6 F at 1.90 Å
Au ×4 at 0.5000 0.0000 0.0000; neighbours 6 F at 2.39 Å
F ×24 at 0.0000 0.5000 0.7211; neighbours 1 Cr at 1.90 Å, 1 Au at 2.39 Å, 4 K at 3.05 Å
Volume 158.2 Å³ per formula unit, formation energy -2357 kJ/mol

### Ag2PO3F
Space group C2/c (No. 15), 56 atoms in the conventional cell
Cell: a = 9.241 Å, b = 5.536 Å, c = 14.688 Å, β = 90.10 °
Ag ×8 at 0.3510 0.9605 0.8352; neighbours 4 O at 2.33–2.47 Å
Ag ×4 at 0.5000 0.5331 0.2500; neighbours 6 O at 2.47–2.61 Å
Ag ×4 at 0.0000 0.0000 0.5000; neighbours 4 O at 2.32–2.53 Å
P ×8 at 0.3130 0.9559 0.6196; neighbours 3 O at 1.51 Å, 1 F at 1.58 Å
O ×8 at 0.6747 0.8356 0.3139; neighbours 1 P at 1.52 Å, 3 Ag at 2.33–2.51 Å
O ×8 at 0.5729 0.2373 0.3670; neighbours 1 P at 1.51 Å, 3 Ag at 2.37–2.53 Å
O ×8 at 0.1606 0.8593 0.6094; neighbours 1 P at 1.51 Å, 3 Ag at 2.32–2.61 Å
F ×8 at 0.6505 0.0717 0.9758; neighbours 1 P at 1.58 Å
Volume 93.9 Å³ per formula unit, formation energy -1124 kJ/mol

### Na2La4Sn4Si3S9O48
Space group P1 (No. 1), 210 atoms in the conventional cell
Cell: a = 8.726 Å, b = 14.643 Å, c = 23.226 Å, α = 89.90 °, β = 89.67 °, γ = 89.86 °
Na: neighbours 5 to 7 O at 2.21–2.97 Å
La: neighbours 6 to 9 O at 2.12–3.35 Å
Si: neighbours 4 O at 1.57–1.68 Å
Sn: neighbours 6 O at 1.89–2.20 Å
S: neighbours 4 O at 1.43–1.53 Å
O: neighbours 0 to 1 Si at 1.57–1.68 Å, 0 to 1 Na at 2.21–2.97 Å, 0 to 2 La at 2.12–3.35 Å, 0 to 1 Sn at 1.89–2.20 Å, 0 to 1 S at 1.43–1.53 Å
Volume 989.3 Å³ per formula unit, formation energy -14743 kJ/mol

### LiSi
Space group C2/c (No. 15), 32 atoms in the conventional cell
Cell: a = 10.721 Å, b = 5.821 Å, c = 9.886 Å, β = 116.99 °
Li ×8 at 0.1389 0.0884 0.9361; neighbours 5 Si at 2.57–2.85 Å, 4 Li at 2.84–3.16 Å
Li ×8 at 0.3623 0.7983 0.8595; neighbours 5 Si at 2.73–2.96 Å, 3 Li at 2.97–3.16 Å
Si ×8 at 0.8935 0.5378 0.6320; neighbours 3 Si at 2.37–2.41 Å, 5 Li at 2.63–2.93 Å
Si ×8 at 0.4276 0.6839 0.3212; neighbours 3 Si at 2.37–2.53 Å, 5 Li at 2.57–2.96 Å
Volume 34.4 Å³ per formula unit, formation energy -22 kJ/mol

### SrLaMn2O6
Space group I-42m (No. 121), 20 atoms in the conventional cell
Cell: a = 5.395 Å, c = 7.766 Å
Sr ×2 at 0.0000 0.0000 0.0000; neighbours 12 O at 2.58–2.88 Å
La ×2 at 0.5000 0.5000 0.0000; neighbours 12 O at 2.52–2.93 Å
Mn ×4 at 0.5000 0.0000 0.2500; neighbours 6 O at 1.92–1.94 Å
O ×4 at 0.0000 0.5000 0.0000; neighbours 2 Mn at 1.94 Å, 2 La at 2.70 Å, 2 Sr at 2.70 Å
O ×8 at 0.7170 0.7170 0.2454; neighbours 2 Mn at 1.92 Å, 2 La at 2.52–2.93 Å, 2 Sr at 2.58–2.88 Å
Volume 113.0 Å³ per formula unit, formation energy -2701 kJ/mol